# Relaxed crystal structures (computed, machine-learned potential, ±0.03 eV per atom)

Sr9Zn3Cu2O14
Space group Cm (No. 8), 56 atoms in the conventional cell
Cell: a = 22.295 Å, b = 3.602 Å, c = 11.223 Å, β = 98.12 °
Sr ×2 at 0.8068 0.5000 0.4295; neighbours 6 O at 2.41–2.70 Å
Sr ×2 at 0.8265 0.5000 0.0787; neighbours 8 O at 2.56–3.03 Å
Sr ×2 at 0.8151 0.5000 0.7854; neighbours 6 O at 2.44–2.74 Å
Sr ×2 at 0.6915 0.0000 0.2130; neighbours 6 O at 2.36–2.78 Å
Sr ×2 at 0.9801 0.5000 0.1682; neighbours 7 O at 2.40–2.97 Å
Sr ×2 at 0.9966 0.5000 0.5059; neighbours 6 O at 2.36–2.64 Å
Sr ×2 at 0.6975 0.0000 0.5785; neighbours 6 O at 2.45–2.69 Å
Sr ×2 at 0.5096 0.0000 0.8130; neighbours 7 O at 2.47–3.32 Å
Sr ×2 at 0.6874 0.0000 0.8979; neighbours 8 O at 2.36–3.39 Å
Zn ×2 at 0.6096 0.5000 0.7012; neighbours 4 O at 1.95–2.02 Å
Zn ×2 at 0.6013 0.5000 0.0380; neighbours 4 O at 1.96–2.03 Å
Zn ×2 at 0.8873 0.0000 0.2991; neighbours 4 O at 1.91–2.00 Å
Cu ×2 at 0.8927 0.0000 0.6264; neighbours 2 O at 1.80–1.83 Å
Cu ×2 at 0.6046 0.5000 0.3744; neighbours 2 O at 1.72–1.77 Å
O ×2 at 0.7966 0.0000 0.2797; neighbours 1 Zn at 2.00 Å, 5 Sr at 2.36–3.03 Å
O ×2 at 0.6932 0.5000 0.0666; neighbours 1 Zn at 2.03 Å, 5 Sr at 2.44–2.96 Å
O ×2 at 0.5266 0.5000 0.3525; neighbours 1 Cu at 1.72 Å, 4 Sr at 2.64–2.83 Å
O ×2 at 0.9086 0.0000 0.1406; neighbours 1 Zn at 1.91 Å, 4 Sr at 2.40–2.59 Å
O ×2 at 0.6846 0.5000 0.3988; neighbours 1 Cu at 1.77 Å, 5 Sr at 2.69–2.78 Å
O ×2 at 0.9063 0.5000 0.3685; neighbours 2 Zn at 1.98 Å, 3 Sr at 2.36–2.97 Å
O ×2 at 0.7944 0.0000 0.9210; neighbours 5 Sr at 2.36–2.56 Å
O ×2 at 0.7010 0.5000 0.7269; neighbours 1 Zn at 2.02 Å, 5 Sr at 2.45–2.68 Å
O ×2 at 0.5794 0.0000 0.0949; neighbours 2 Zn at 1.99 Å, 3 Sr at 2.47–3.32 Å
O ×2 at 0.8096 0.0000 0.6001; neighbours 1 Cu at 1.83 Å, 5 Sr at 2.48–2.74 Å
O ×2 at 0.9742 0.0000 0.6542; neighbours 1 Cu at 1.80 Å, 4 Sr at 2.55–2.58 Å
O ×2 at 0.9208 0.5000 0.9322; neighbours 4 Sr at 2.54–2.85 Å
O ×2 at 0.5852 0.5000 0.8618; neighbours 2 Zn at 1.95 Å, 4 Sr at 2.47–2.89 Å
O ×2 at 0.5938 0.0000 0.6326; neighbours 2 Zn at 1.97 Å, 4 Sr at 2.42–3.39 Å
Volume 446.2 Å³ per formula unit, formation energy -65.99 eV per formula unit

CuTa2O6
Space group Pmmm (No. 47), 72 atoms in the conventional cell
Cell: a = 7.480 Å, b = 7.508 Å, c = 14.995 Å
Ta ×8 at 0.7506 0.7560 0.3746; neighbours 6 O at 1.92–2.03 Å
Ta ×8 at 0.7557 0.7489 0.8760; neighbours 6 O at 1.92–2.03 Å
Cu ×1 at 0.5000 0.5000 0.5000; neighbours 4 O at 1.97 Å
Cu ×2 at 0.0000 0.5000 0.2528; neighbours 4 O at 1.95–1.98 Å
Cu ×1 at 0.0000 0.5000 0.5000; neighbours 4 O at 1.97 Å
Cu ×1 at 0.5000 0.5000 0.0000; neighbours 4 O at 1.97 Å
Cu ×2 at 0.5000 0.0000 0.2480; neighbours 4 O at 1.96 Å
Cu ×1 at 0.5000 0.0000 0.0000; neighbours 4 O at 1.97 Å
O ×4 at 0.1941 0.5000 0.3397; neighbours 1 Cu at 1.95 Å, 2 Ta at 2.03 Å
O ×4 at 0.1905 0.5000 0.8394; neighbours 1 Cu at 1.98 Å, 2 Ta at 1.99 Å
O ×4 at 0.5000 0.6816 0.5945; neighbours 1 Cu at 1.97 Å, 2 Ta at 2.01 Å
O ×4 at 0.5000 0.6795 0.0960; neighbours 1 Cu at 1.97 Å, 2 Ta at 2.03 Å
O ×4 at 0.1869 0.6841 0.5000; neighbours 1 Cu at 1.97 Å, 2 Ta at 2.01 Å
O ×4 at 0.2003 0.7026 0.0000; neighbours 2 Ta at 1.92 Å
O ×8 at 0.3197 0.8102 0.2494; neighbours 1 Cu at 1.96 Å, 2 Ta at 1.99–2.02 Å
O ×4 at 0.0000 0.7969 0.3511; neighbours 2 Ta at 1.92 Å
O ×4 at 0.0000 0.8079 0.8516; neighbours 2 Ta at 1.92 Å
O ×4 at 0.2965 0.0000 0.4036; neighbours 2 Ta at 1.92 Å
O ×4 at 0.3160 0.0000 0.9065; neighbours 1 Cu at 1.97 Å, 2 Ta at 2.01 Å
Volume 105.3 Å³ per formula unit, formation energy -23.14 eV per formula unit

CuTaO4
Space group P2_1/c (No. 14), 48 atoms in the conventional cell
Cell: a = 6.248 Å, b = 7.828 Å, c = 11.637 Å, β = 91.40 °
Ta ×4 at 0.4141 0.8572 0.8917; neighbours 7 O at 1.81–2.41 Å
Ta ×4 at 0.8238 0.6215 0.1441; neighbours 5 O at 1.76–2.30 Å
Cu ×4 at 0.6910 0.5620 0.8741; neighbours 4 O at 1.79–1.84 Å
Cu ×4 at 0.1525 0.4997 0.5847; neighbours 5 O at 1.79–2.09 Å
O ×4 at 0.4027 0.8892 0.3624; neighbours 1 Cu at 1.84 Å, 2 Ta at 1.96–2.30 Å
O ×4 at 0.8829 0.3950 0.5566; neighbours 2 Cu at 1.85–1.89 Å, 1 Ta at 1.99 Å
O ×4 at 0.3259 0.1964 0.4973; neighbours 1 Cu at 1.83 Å, 2 Ta at 1.96–2.41 Å
O ×4 at 0.4173 0.5846 0.5733; neighbours 1 Cu at 1.79 Å, 2 Ta at 2.10–2.16 Å
O ×4 at 0.0229 0.4558 0.1135; neighbours 1 Cu at 1.80 Å, 1 Ta at 1.84 Å
O ×4 at 0.2808 0.3599 0.6959; neighbours 1 Cu at 1.86 Å, 2 Ta at 1.99–2.18 Å
O ×4 at 0.6827 0.0701 0.2480; neighbours 1 Cu at 1.79 Å, 1 Ta at 1.81 Å
O ×4 at 0.9870 0.6974 0.6636; neighbours 1 Ta at 1.76 Å, 1 Cu at 2.09 Å
Volume 71.1 Å³ per formula unit, formation energy -10.68 eV per formula unit

Cu2Ta4O11
Space group C2/c (No. 15), 68 atoms in the conventional cell
Cell: a = 10.767 Å, b = 6.183 Å, c = 12.913 Å, β = 106.05 °
Ta ×4 at 0.2500 0.2500 0.5000; neighbours 6 O at 1.95–2.00 Å
Ta ×8 at 0.1830 0.9402 0.2526; neighbours 7 O at 1.90–2.40 Å
Ta ×4 at 0.5000 0.8927 0.2500; neighbours 7 O at 1.98–2.35 Å
Cu ×4 at 0.5000 0.5000 0.5000; neighbours 2 O at 1.88 Å
Cu ×4 at 0.5000 0.0000 0.5000; neighbours 2 O at 1.88 Å
O ×8 at 0.1567 0.2587 0.2213; neighbours 3 Ta at 2.00 Å
O ×8 at 0.3754 0.8669 0.7499; neighbours 3 Ta at 2.00–2.40 Å
O ×4 at 0.5000 0.4881 0.7500; neighbours 3 Ta at 2.01–2.35 Å
O ×8 at 0.2353 0.0046 0.4027; neighbours 2 Ta at 1.90–1.95 Å
O ×8 at 0.3400 0.4118 0.4085; neighbours 1 Cu at 1.88 Å, 2 Ta at 1.99–2.03 Å
O ×8 at 0.0813 0.3614 0.4071; neighbours 1 Cu at 1.88 Å, 2 Ta at 1.98–2.00 Å
Volume 206.5 Å³ per formula unit, formation energy -44.54 eV per formula unit